# Relaxed crystal structures (calculated, ±0.7 kcal/mol per atom)

Ba4Sr2Y3Sb3O18
Space group P1 (No. 1), 30 atoms in the conventional cell
Cell: a = 5.883 Å, b = 5.895 Å, c = 13.172 Å, α = 102.61 °, β = 102.90 °, γ = 90.24 °
Ba ×1 at 0.2498 0.2496 0.9998; neighbours 12 O at 2.74–3.18 Å
Ba ×1 at 0.5825 0.5827 0.6651; neighbours 12 O at 2.75–3.23 Å
Ba ×1 at 0.9166 0.9144 0.3342; neighbours 12 O at 2.67–3.18 Å
Ba ×1 at 0.7525 0.7490 0.0004; neighbours 12 O at 2.74–3.28 Å
Sr ×1 at 0.0788 0.0956 0.6699; neighbours 12 O at 2.62–3.26 Å
Sr ×1 at 0.4125 0.4215 0.3334; neighbours 12 O at 2.67–3.35 Å
Y ×1 at 0.8330 0.3329 0.1681; neighbours 6 O at 2.20–2.24 Å
Y ×1 at 0.1676 0.6674 0.8321; neighbours 6 O at 2.20–2.23 Å
Y ×1 at 0.4985 1.0000 0.5000; neighbours 6 O at 2.20–2.24 Å
Sb ×1 at 0.9998 0.5009 0.4999; neighbours 6 O at 1.98 Å
Sb ×1 at 0.3331 0.8330 0.1684; neighbours 6 O at 1.97 Å
Sb ×1 at 0.6676 0.1662 0.8316; neighbours 6 O at 1.97–1.99 Å
O ×1 at 0.0784 0.0506 0.1675; neighbours 1 Sb at 1.98 Å, 1 Y at 2.21 Å, 3 Ba at 2.84–3.06 Å, 1 Sr at 3.06 Å
O ×1 at 0.4099 0.3806 0.8277; neighbours 1 Sb at 1.98 Å, 1 Y at 2.22 Å, 1 Sr at 2.75 Å, 3 Ba at 2.89–3.12 Å
O ×1 at 0.7266 0.6979 0.4938; neighbours 1 Sb at 1.98 Å, 1 Y at 2.23 Å, 2 Sr at 2.69–3.26 Å, 2 Ba at 2.79–3.08 Å
O ×1 at 0.9547 0.4469 0.3431; neighbours 1 Sb at 1.98 Å, 1 Y at 2.20 Å, 2 Sr at 2.73–3.17 Å, 2 Ba at 2.79–3.12 Å
O ×1 at 0.2763 0.7763 0.0101; neighbours 1 Sb at 1.99 Å, 1 Y at 2.23 Å, 4 Ba at 2.83–3.08 Å
O ×1 at 0.6218 0.1078 0.6748; neighbours 1 Sb at 1.97 Å, 1 Y at 2.20 Å, 2 Sr at 2.70–3.18 Å, 2 Ba at 2.84–3.08 Å
O ×1 at 0.2681 0.2975 0.4967; neighbours 1 Sb at 1.99 Å, 1 Y at 2.22 Å, 2 Sr at 2.72–3.19 Å, 2 Ba at 2.77–3.14 Å
O ×1 at 0.5873 0.6149 0.1675; neighbours 1 Sb at 1.98 Å, 1 Y at 2.21 Å, 3 Ba at 2.84–3.06 Å, 1 Sr at 3.04 Å
O ×1 at 0.9233 0.9494 0.8312; neighbours 1 Sb at 1.98 Å, 1 Y at 2.20 Å, 1 Sr at 2.78 Å, 3 Ba at 2.85–3.08 Å
O ×1 at 0.3894 0.8767 0.3250; neighbours 1 Sb at 1.97 Å, 1 Y at 2.20 Å, 2 Sr at 2.71–3.19 Å, 2 Ba at 2.82–3.08 Å
O ×1 at 0.7259 0.2243 0.9899; neighbours 1 Sb at 1.99 Å, 1 Y at 2.24 Å, 4 Ba at 2.84–3.07 Å
O ×1 at 0.0576 0.5434 0.6568; neighbours 1 Sb at 1.98 Å, 1 Y at 2.21 Å, 2 Sr at 2.68–3.22 Å, 2 Ba at 2.83–3.07 Å
O ×1 at 0.8942 0.4264 0.8465; neighbours 1 Sb at 1.98 Å, 1 Y at 2.21 Å, 3 Ba at 2.74–2.99 Å, 1 Sr at 3.09 Å
O ×1 at 0.2071 0.7830 0.5217; neighbours 1 Sb at 1.99 Å, 1 Y at 2.24 Å, 2 Sr at 2.62–3.35 Å, 2 Ba at 2.93–3.00 Å
O ×1 at 0.5542 0.1008 0.1865; neighbours 1 Sb at 1.98 Å, 1 Y at 2.22 Å, 1 Sr at 2.67 Å, 3 Ba at 2.94–3.28 Å
O ×1 at 0.1084 0.5713 0.1538; neighbours 1 Sb at 1.98 Å, 1 Y at 2.21 Å, 3 Ba at 2.74–3.18 Å, 1 Sr at 2.93 Å
O ×1 at 0.4384 0.9097 0.8176; neighbours 1 Sb at 1.97 Å, 1 Y at 2.20 Å, 3 Ba at 2.75–3.18 Å, 1 Sr at 2.93 Å
O ×1 at 0.7861 0.2294 0.4867; neighbours 1 Sb at 1.98 Å, 1 Y at 2.22 Å, 2 Ba at 2.67–3.23 Å, 2 Sr at 2.90–3.04 Å
Volume 433.9 Å³ per formula unit, formation energy -2113 kcal/mol

---

MgNi6MnO8
Space group Fm-3m (No. 225), 64 atoms in the conventional cell
Cell: a = 8.393 Å
Mg ×4 at 0.0000 0.0000 0.5000; neighbours 6 O at 2.05 Å
Mn ×4 at 0.0000 0.5000 0.5000; neighbours 6 O at 2.14 Å
Ni ×24 at 0.2500 0.7500 0.5000; neighbours 6 O at 2.10 Å
O ×24 at 0.0000 0.0000 0.7444; neighbours 1 Mg at 2.05 Å, 4 Ni at 2.10 Å, 1 Mn at 2.14 Å
O ×8 at 0.2500 0.7500 0.7500; neighbours 6 Ni at 2.10 Å
Volume 147.8 Å³ per formula unit, formation energy -578 kcal/mol

---

Na5Fe2C2P2O14
Space group P-1 (No. 2), 50 atoms in the conventional cell
Cell: a = 6.496 Å, b = 8.874 Å, c = 10.249 Å, α = 90.79 °, β = 90.20 °, γ = 93.66 °
Na ×2 at 0.7444 0.9266 0.3852; neighbours 7 O at 2.30–2.97 Å
Na ×2 at 0.7372 0.9137 0.8760; neighbours 6 O at 2.33–2.71 Å
Na ×2 at 0.0076 0.7391 0.1128; neighbours 7 O at 2.26–3.04 Å
Na ×2 at 0.5139 0.7270 0.1213; neighbours 7 O at 2.26–2.81 Å
Na ×2 at 0.0043 0.7418 0.6328; neighbours 7 O at 2.24–2.58 Å
Fe ×2 at 0.2723 0.6488 0.4016; neighbours 6 O at 1.93–2.15 Å
Fe ×2 at 0.2668 0.6559 0.8773; neighbours 6 O at 2.02–2.24 Å
P ×2 at 0.7601 0.5840 0.3563; neighbours 4 O at 1.53 Å
P ×2 at 0.7617 0.5785 0.8526; neighbours 4 O at 1.52–1.55 Å
C ×2 at 0.2341 0.9217 0.3601; neighbours 3 O at 1.25–1.30 Å
C ×2 at 0.2607 0.9470 0.8697; neighbours 3 O at 1.28–1.30 Å
O ×2 at 0.7690 0.9120 0.1345; neighbours 1 C at 1.28 Å, 4 Na at 2.26–2.66 Å
O ×2 at 0.8259 0.9486 0.6566; neighbours 1 C at 1.25 Å, 4 Na at 2.24–2.97 Å
O ×2 at 0.2677 0.8688 0.4748; neighbours 1 C at 1.29 Å, 1 Fe at 2.08 Å, 2 Na at 2.30–2.58 Å
O ×2 at 0.2781 0.8806 0.9806; neighbours 1 C at 1.30 Å, 1 Fe at 2.24 Å, 3 Na at 2.33–2.57 Å
O ×2 at 0.2645 0.8287 0.2636; neighbours 1 C at 1.30 Å, 1 Fe at 2.15 Å, 3 Na at 2.36–2.71 Å
O ×2 at 0.2758 0.8677 0.7651; neighbours 1 C at 1.28 Å, 1 Fe at 2.22 Å, 2 Na at 2.41 Å
O ×2 at 0.9532 0.6794 0.4024; neighbours 1 P at 1.54 Å, 1 Fe at 2.11 Å, 3 Na at 2.43–3.04 Å
O ×2 at 0.5751 0.6782 0.3885; neighbours 1 P at 1.54 Å, 1 Fe at 1.97 Å, 2 Na at 2.40–2.81 Å
O ×2 at 0.9526 0.6870 0.8761; neighbours 1 P at 1.54 Å, 1 Fe at 2.08 Å, 3 Na at 2.48–2.57 Å
O ×2 at 0.5774 0.6706 0.8876; neighbours 1 P at 1.53 Å, 1 Fe at 2.02 Å, 2 Na at 2.34–2.48 Å
O ×2 at 0.2379 0.5641 0.0671; neighbours 1 P at 1.52 Å, 1 Fe at 2.12 Å, 2 Na at 2.27–2.29 Å
O ×2 at 0.2541 0.5694 0.5759; neighbours 1 P at 1.53 Å, 1 Fe at 1.93 Å, 1 Na at 2.37 Å
O ×2 at 0.7649 0.5582 0.2081; neighbours 1 P at 1.53 Å, 1 Fe at 2.08 Å, 2 Na at 2.40–2.46 Å
O ×2 at 0.7582 0.5322 0.7059; neighbours 1 P at 1.55 Å, 1 Fe at 1.93 Å, 1 Na at 2.50 Å
Volume 294.8 Å³ per formula unit, formation energy -1241 kcal/mol

---

ReSe2Cl12
Space group Fdd2 (No. 43), 120 atoms in the conventional cell
Cell: a = 11.347 Å, b = 12.476 Å, c = 21.264 Å
Re ×8 at 0.0000 0.5000 0.5793; neighbours 6 Cl at 2.35 Å
Se ×16 at 0.9913 0.7211 0.9969; neighbours 3 Cl at 2.15–2.16 Å
Cl ×16 at 0.6352 0.5840 0.8246; neighbours 1 Se at 2.16 Å
Cl ×16 at 0.6287 0.3244 0.7503; neighbours 1 Re at 2.36 Å
Cl ×16 at 0.8715 0.1701 0.9056; neighbours 1 Re at 2.35 Å
Cl ×16 at 0.1310 0.5948 0.8309; neighbours 1 Re at 2.36 Å
Cl ×16 at 0.1202 0.3420 0.9231; neighbours 1 Se at 2.16 Å
Cl ×16 at 0.3794 0.4042 0.5005; neighbours 1 Se at 2.15 Å
Volume 376.3 Å³ per formula unit, formation energy -185 kcal/mol